## Numbers of Br neighbours of Ba, 95 sites with Br alone (computed, from a machine-learned potential)

neighbours  share
8           38%
9           33%
10          17%
7           11%
other       2%

* * *

## Numbers of Cl neighbours of Ba, 140 sites with Cl alone

| neighbours | share |
| --- | --- |
| 10 | 40% |
| 8 | 24% |
| 9 | 19% |
| 7 | 6% |
| 6 | 4% |
| 12 | 4% |
| 11 | 2% |
| other | 1% |

* * *

## Numbers of F neighbours of Ba, 600 sites with F alone

neighbours  share
12          42%
11          20%
10          18%
9           7%
8           5%
13          4%
other       4%